# Crystal structures of CaMoO4 (computed, machine-learned potential, ±4 kJ/mol)

1) I4_1/a, 77.0 Å³ per formula unit, relative energy 0.0 kJ/mol
   Ca: 8 O at 2.43–2.46 Å
   Mo: 4 O at 1.77 Å
   O: 1 Mo at 1.77 Å, 2 Ca at 2.43–2.46 Å

2) P-1, 81.9 Å³ per formula unit, relative energy 41.4 kJ/mol
   Ca: 7 O at 2.28–3.08 Å
   Mo: 6 O at 1.75–2.23 Å
   O: 1 Mo at 1.77 Å, 2 Ca at 2.33–2.40 Å
   O: 2 Mo at 1.94–2.17 Å, 2 Ca at 2.30–2.44 Å
   O: 2 Mo at 1.83–2.23 Å, 1 Ca at 2.28 Å
   O: 1 Mo at 1.75 Å, 2 Ca at 2.36–3.08 Å

* * *

# Crystal structures of CaMo6S8 (±2 kcal/mol)

a) P-1, 272.1 Å³ per formula unit, energy above the lowest 0.0 kcal/mol
   Ca: 8 S at 2.72–3.05 Å
   Mo: 5 S at 2.39–2.56 Å, 4 Mo at 2.64–2.72 Å
   Mo: 5 S at 2.40–2.56 Å, 4 Mo at 2.64–2.71 Å
   Mo: 5 S at 2.39–2.56 Å, 4 Mo at 2.65–2.72 Å
   S: 4 Mo at 2.44–2.56 Å, 1 Ca at 3.03 Å
   S: 3 Mo at 2.39–2.40 Å, 1 Ca at 2.72 Å
   S: 4 Mo at 2.44–2.56 Å, 1 Ca at 3.03 Å
   S: 4 Mo at 2.44–2.56 Å, 1 Ca at 3.05 Å

b) P-1, 285.3 Å³ per formula unit, energy above the lowest 162.6 kcal/mol
   Ca: 6 S at 2.65–2.82 Å
   Mo: 5 S at 2.41–2.59 Å, 3 Mo at 2.64–2.82 Å
   Mo: 5 S at 2.38–2.54 Å, 1 Mo at 2.64 Å
   Mo: 3 Mo at 2.24–2.82 Å, 4 S at 2.38–3.21 Å
   S: 3 Mo at 2.41–2.49 Å, 1 Ca at 2.65 Å
   S: 3 Mo at 2.38–2.44 Å, 1 Ca at 2.82 Å
   S: 3 Mo at 2.39–2.46 Å, 1 Ca at 2.77 Å
   S: 5 Mo at 2.43–3.21 Å

c) R-3, 271.9 Å³ per formula unit, energy above the lowest 0.0 kcal/mol
   Ca: 8 S at 2.72–3.04 Å
   Mo: 5 S at 2.39–2.56 Å, 4 Mo at 2.65–2.71 Å
   S: 3 Mo at 2.39 Å, 1 Ca at 2.72 Å
   S: 4 Mo at 2.44–2.56 Å, 1 Ca at 3.04 Å

* * *

# Crystal structures of Ca3Mo2N4 (±7 meV/atom)

A) P-1, 129.6 Å³ per formula unit, relative energy 59 meV/atom; a = 5.485 Å, b = 6.766 Å, c = 7.360 Å, α = 71.7 °, β = 88.3 °, γ = 88.7 °
   Ca: 5 to 6 N at 2.26–3.10 Å
   Mo: 4 N at 1.94–2.40 Å, 1 Mo at 2.65–2.69 Å
   N: 2 Mo at 1.94–2.40 Å, 3 to 5 Ca at 2.26–3.10 Å

B) P-1, 136.0 Å³ per formula unit, relative energy 0 meV/atom; a = 5.762 Å, b = 9.360 Å, c = 10.151 Å, α = 93.4 °, β = 95.5 °, γ = 90.0 °
   Ca: 4 to 6 N at 2.34–3.04 Å
   Mo: 4 N at 1.90–2.18 Å, 2 Mo at 2.61–2.73 Å
   N: 2 Mo at 1.90–2.18 Å, 4 Ca at 2.34–3.04 Å

* * *

# Crystal structures of CaMo4O8 (±2 kcal/mol)

1) I4/m, 137.7 Å³ per formula unit, relative energy 0.0 kcal/mol
   Ca: 8 O at 2.47 Å
   Mo: 6 O at 2.01–2.09 Å, 4 Mo at 2.55–2.88 Å
   O: 3 Mo at 2.01–2.09 Å, 0 to 2 Ca at 2.47 Å
2) P1, 165.2 Å³ per formula unit, relative energy 7.1 kcal/mol
   Ca: 6 O at 2.36–2.42 Å
   Mo: 6 O at 2.01–2.13 Å, 3 to 4 Mo at 2.49–2.89 Å
   O: 3 Mo at 2.01–2.13 Å, 0 to 1 Ca at 2.36–2.42 Å

* * *

# Relaxed crystal structures (±0.03 eV/atom)

### CaMoO4
Space group I4_1/a (No. 88), 24 atoms in the conventional cell, origin choice 2
Cell: a = 5.209 Å, c = 11.356 Å
Ca ×4 at 0.0000 0.7500 0.3750; neighbours 8 O at 2.43–2.46 Å
Mo ×4 at 0.5000 0.2500 0.3750; neighbours 4 O at 1.77 Å
O ×16 at 0.3502 0.4933 0.2902; neighbours 1 Mo at 1.77 Å, 2 Ca at 2.43–2.46 Å
Volume 77.0 Å³ per formula unit, formation energy −2.691 eV/atom

---

### CaMo2O6
Space group Pmn2_1 (No. 31), 18 atoms in the conventional cell
Cell: a = 7.634 Å, b = 5.405 Å, c = 5.368 Å
Ca ×2 at 0.0000 0.7785 0.5038; neighbours 12 O at 2.42–3.12 Å
Mo ×4 at 0.7502 0.2527 0.5001; neighbours 6 O at 1.92 Å
O ×4 at 0.2218 0.5333 0.7163; neighbours 2 Mo at 1.92 Å, 2 Ca at 2.43–3.12 Å
O ×4 at 0.7728 0.0275 0.7781; neighbours 2 Mo at 1.93 Å, 2 Ca at 2.63–2.64 Å
O ×2 at 0.0000 0.7420 0.0546; neighbours 2 Mo at 1.93 Å, 2 Ca at 2.42–2.96 Å
O ×2 at 0.0000 0.2436 0.4544; neighbours 2 Mo at 1.92 Å, 2 Ca at 2.53–2.90 Å
Volume 110.8 Å³ per formula unit, formation energy −2.351 eV/atom

---

### CaMo2O4
Space group Fd-3m (No. 227), 56 atoms in the conventional cell, origin choice 2
Cell: a = 9.063 Å
Ca ×8 at 0.1250 0.1250 0.1250; neighbours 4 O at 2.21 Å
Mo ×16 at 0.7500 0.7500 0.5000; neighbours 6 O at 2.13 Å
O ×32 at 0.2341 0.5159 0.0159; neighbours 3 Mo at 2.13 Å, 1 Ca at 2.21 Å
Volume 93.0 Å³ per formula unit, formation energy −2.029 eV/atom

---

### CaMo4O8
Space group P1 (No. 1), 13 atoms in the conventional cell
Cell: a = 5.691 Å, b = 5.696 Å, c = 6.648 Å, α = 65.87 °, β = 65.64 °, γ = 60.61 °
Ca ×1 at 0.4586 0.4943 0.4907; neighbours 6 O at 2.36–2.42 Å
Mo ×1 at 0.0249 0.5180 0.0184; neighbours 6 O at 2.01–2.13 Å, 4 Mo at 2.53–2.89 Å
Mo ×1 at 0.5195 0.0180 0.0038; neighbours 6 O at 2.04–2.10 Å, 4 Mo at 2.49–2.89 Å
Mo ×1 at 0.5030 0.4714 0.9879; neighbours 6 O at 2.05–2.09 Å, 3 Mo at 2.50–2.70 Å
Mo ×1 at 0.9723 0.9994 0.9899; neighbours 6 O at 2.06–2.11 Å, 3 Mo at 2.49–2.70 Å
O ×1 at 0.7462 0.2438 0.7508; neighbours 3 Mo at 2.05 Å, 1 Ca at 2.39 Å
O ×1 at 0.7475 0.7577 0.2368; neighbours 3 Mo at 2.02–2.09 Å, 1 Ca at 2.42 Å
O ×1 at 0.2781 0.7748 0.1703; neighbours 3 Mo at 2.09 Å, 1 Ca at 2.36 Å
O ×1 at 0.7737 0.2756 0.1930; neighbours 3 Mo at 2.07–2.13 Å, 1 Ca at 2.36 Å
O ×1 at 0.7381 0.7155 0.8319; neighbours 3 Mo at 2.04–2.07 Å
O ×1 at 0.2635 0.2492 0.2351; neighbours 3 Mo at 2.01–2.07 Å
O ×1 at 0.2511 0.7459 0.7704; neighbours 3 Mo at 2.05–2.07 Å, 1 Ca at 2.37 Å
O ×1 at 0.2235 0.2363 0.8208; neighbours 3 Mo at 2.06–2.11 Å, 1 Ca at 2.37 Å
Volume 165.2 Å³ per formula unit, formation energy −2.177 eV/atom

---

### Ca8Mo7O20
Space group I4 (No. 79), 70 atoms in the conventional cell
Cell: a = 8.490 Å, c = 11.922 Å
Ca ×8 at 0.5654 0.2060 0.3488; neighbours 7 O at 2.18–2.68 Å
Ca ×8 at 0.9328 0.2934 0.1521; neighbours 7 O at 2.18–2.66 Å
Mo ×8 at 0.3771 0.6903 0.9986; neighbours 5 O at 1.92–2.15 Å, 4 Mo at 2.67–2.72 Å
Mo ×2 at 0.5000 0.5000 0.1551; neighbours 5 O at 1.99–2.10 Å, 4 Mo at 2.68 Å
Mo ×2 at 0.5000 0.5000 0.8431; neighbours 5 O at 2.04–2.08 Å, 4 Mo at 2.67 Å
Mo ×2 at 0.5000 0.5000 0.5001; neighbours 6 O at 2.01–2.07 Å
O ×8 at 0.1718 0.5563 0.0009; neighbours 2 Mo at 1.92–2.08 Å, 2 Ca at 2.38 Å
O ×8 at 0.1464 0.8170 0.6653; neighbours 2 Mo at 1.99 Å, 2 Ca at 2.44–2.48 Å
O ×8 at 0.3485 0.6864 0.8342; neighbours 2 Mo at 1.97–2.04 Å, 2 Ca at 2.42–2.46 Å
O ×4 at 0.5000 0.0000 0.2498; neighbours 4 Ca at 2.18 Å
O ×8 at 0.2145 0.8842 0.0006; neighbours 2 Mo at 2.07–2.15 Å, 4 Ca at 2.47–2.68 Å
O ×2 at 0.0000 0.0000 0.8310; neighbours 2 Mo at 2.02–2.10 Å, 4 Ca at 2.57 Å
O ×2 at 0.5000 0.5000 0.6690; neighbours 2 Mo at 2.01–2.08 Å, 4 Ca at 2.56 Å
Volume 429.6 Å³ per formula unit, formation energy −2.628 eV/atom

---

### CaMoO4
Space group P-1 (No. 2), 12 atoms in the conventional cell
Cell: a = 4.870 Å, b = 5.363 Å, c = 6.540 Å, α = 73.88 °, β = 87.59 °, γ = 87.82 °
Ca ×2 at 0.3305 0.5491 0.2470; neighbours 7 O at 2.28–3.08 Å
Mo ×2 at 0.7615 0.0154 0.3292; neighbours 6 O at 1.75–2.23 Å
O ×2 at 0.4004 0.7597 0.8861; neighbours 1 Mo at 1.77 Å, 2 Ca at 2.33–2.40 Å
O ×2 at 0.4647 0.7894 0.4649; neighbours 2 Mo at 1.94–2.17 Å, 2 Ca at 2.30–2.44 Å
O ×2 at 0.0527 0.2024 0.3640; neighbours 2 Mo at 1.83–2.23 Å, 1 Ca at 2.28 Å
O ×2 at 0.9043 0.7805 0.2137; neighbours 1 Mo at 1.75 Å, 2 Ca at 2.36–3.08 Å
Volume 81.9 Å³ per formula unit, formation energy −2.620 eV/atom

* * *

# Relaxed crystal structure (±5 kJ/mol per atom)

CaMg6Mo
Space group P4/mmm (No. 123), 8 atoms in the conventional cell
Cell: a = 6.383 Å, c = 4.328 Å
Ca ×1 at 0.0000 0.0000 0.5000; neighbours 12 Mg at 3.19–3.30 Å, 2 Ca at 4.33 Å
Mg ×2 at 0.5000 0.0000 0.5000; neighbours 8 Mg at 3.14 Å, 2 Mo at 3.19 Å, 2 Ca at 3.19 Å
Mg ×4 at 0.2758 0.2758 0.0000; neighbours 8 Mg at 2.86–3.52 Å, 2 Mo at 2.96 Å, 2 Ca at 3.30 Å
Mo ×1 at 0.5000 0.5000 0.5000; neighbours 12 Mg at 2.96–3.19 Å
Volume 176.3 Å³ per formula unit, formation energy 143 kJ/mol
Same arrangement of atoms: LiMg6Hf, SrCaMg6, CaMg6Y